Relaxed crystal structures (calculated, ±0.03 eV per atom)

### Eu2ReO5
Space group P4/n (No. 85), 32 atoms in the conventional cell, origin choice 2
Cell: a = 8.565 Å, c = 5.689 Å
Eu ×8 at 0.6003 0.3927 0.2495; neighbours 8 O at 2.27–2.61 Å
Re ×2 at 0.7500 0.7500 0.5425; neighbours 4 O at 1.92 Å, 1 Re at 2.24 Å
Re ×2 at 0.7500 0.7500 0.1494; neighbours 4 O at 1.92 Å, 1 Re at 2.24 Å
O ×2 at 0.7500 0.2500 0.5000; neighbours 4 Eu at 2.27 Å
O ×2 at 0.7500 0.2500 0.0000; neighbours 4 Eu at 2.27 Å
O ×8 at 0.0490 0.1575 0.9005; neighbours 1 Re at 1.92 Å, 3 Eu at 2.40–2.61 Å
O ×8 at 0.5496 0.8411 0.6027; neighbours 1 Re at 1.92 Å, 3 Eu at 2.43–2.52 Å
Volume 104.3 Å³ per formula unit, formation energy -22.36 eV per formula unit

### Sr3EuRhO6
Space group R-3c (No. 167), 66 atoms in the conventional cell
Cell: a = 9.739 Å, c = 11.403 Å
Sr ×18 at 0.0369 0.7035 0.5833; neighbours 8 O at 2.53–2.72 Å
Eu ×6 at 0.0000 0.0000 0.2500; neighbours 6 O at 2.31 Å
Rh ×6 at 0.6667 0.3333 0.3333; neighbours 6 O at 2.08 Å
O ×36 at 0.8480 0.4908 0.4432; neighbours 1 Rh at 2.08 Å, 1 Eu at 2.31 Å, 4 Sr at 2.53–2.72 Å
Volume 156.1 Å³ per formula unit, formation energy -30.29 eV per formula unit

### EuRuO3
Space group Pm-3m (No. 221), 5 atoms in the conventional cell
Cell: a = 3.913 Å
Eu ×1 at 0.0000 0.0000 0.0000; neighbours 12 O at 2.77 Å
Ru ×1 at 0.5000 0.5000 0.5000; neighbours 6 O at 1.96 Å
O ×3 at 0.5000 0.5000 0.0000; neighbours 2 Ru at 1.96 Å, 4 Eu at 2.77 Å
Volume 59.9 Å³ per formula unit, formation energy -9.78 eV per formula unit

### Eu3RuO7
Space group Cmcm (No. 63), 44 atoms in the conventional cell
Cell: a = 10.621 Å, b = 7.244 Å, c = 7.405 Å
Eu ×8 at 0.2763 0.8027 0.2500; neighbours 7 O at 2.23–2.51 Å
Eu ×4 at 0.5000 0.5000 0.5000; neighbours 8 O at 2.33–2.65 Å
Ru ×4 at 0.5000 0.0000 0.5000; neighbours 6 O at 1.94 Å
O ×4 at 0.5000 0.9134 0.2500; neighbours 2 Ru at 1.95 Å, 2 Eu at 2.51 Å
O ×8 at 0.8688 0.0266 0.2500; neighbours 4 Eu at 2.23–2.33 Å
O ×16 at 0.6273 0.1886 0.0394; neighbours 1 Ru at 1.94 Å, 3 Eu at 2.37–2.65 Å
Volume 142.4 Å³ per formula unit, formation energy -29.88 eV per formula unit